## Crystal structures (computed, ±0.03 eV/atom)

BaNb3NO7
Space group Cm (No. 8), 48 atoms in the conventional cell
Cell: a = 20.496 Å, b = 3.852 Å, c = 8.878 Å, β = 90.11 °
Ba ×2 at 0.9888 0.0000 0.2443
Ba ×2 at 0.5230 0.5000 0.7580
Nb ×2 at 0.6385 0.0000 0.0493
Nb ×2 at 0.7424 0.5000 0.2489
Nb ×2 at 0.6358 0.0000 0.4429
Nb ×2 at 0.8736 0.5000 0.5609
Nb ×2 at 0.7640 0.0000 0.7443
Nb ×2 at 0.8688 0.5000 0.9289
N ×2 at 0.7986 0.5000 0.7412
N ×2 at 0.6987 0.0000 0.8907
O ×2 at 0.9326 0.5000 0.0707
O ×2 at 0.6528 0.5000 0.1033
O ×2 at 0.7942 0.5000 0.0863
O ×2 at 0.7144 0.0000 0.2460
O ×2 at 0.5818 0.0000 0.2667
O ×2 at 0.8035 0.5000 0.3970
O ×2 at 0.6575 0.5000 0.4099
O ×2 at 0.9439 0.5000 0.4363
O ×2 at 0.5747 0.0000 0.5872
O ×2 at 0.8603 0.0000 0.5786
O ×2 at 0.7158 0.0000 0.5688
O ×2 at 0.9295 0.5000 0.7530
O ×2 at 0.8506 0.0000 0.9117
O ×2 at 0.5610 0.0000 0.9496
Volume 175.2 Å³ per formula unit, formation energy -2.694 eV/atom

BaNb3NO7
Space group P1 (No. 1), 24 atoms in the conventional cell
Cell: a = 3.841 Å, b = 8.898 Å, c = 10.504 Å, α = 89.27 °, β = 79.71 °, γ = 89.86 °
Ba ×1 at 0.0094 0.7534 0.9598
Ba ×1 at 0.9912 0.2452 0.0314
Nb ×1 at 0.3755 0.9265 0.2550
Nb ×1 at 0.7675 0.7501 0.4790
Nb ×1 at 0.3745 0.5571 0.2633
Nb ×1 at 0.6265 0.4388 0.7379
Nb ×1 at 0.2365 0.2411 0.5214
Nb ×1 at 0.6099 0.0604 0.7355
N ×1 at 0.4188 0.7463 0.1570
N ×1 at 0.1559 0.0960 0.6913
O ×1 at 0.5440 0.9324 0.8730
O ×1 at 0.8471 0.9065 0.3106
O ×1 at 0.7139 0.9010 0.5926
O ×1 at 0.2936 0.7491 0.4238
O ×1 at 0.7094 0.5915 0.5907
O ×1 at 0.8485 0.5892 0.3096
O ×1 at 0.5594 0.5692 0.8682
O ×1 at 0.4400 0.4218 0.1353
O ×1 at 0.1507 0.4147 0.7000
O ×1 at 0.2902 0.4124 0.4173
O ×1 at 0.7087 0.2584 0.5784
O ×1 at 0.5857 0.2555 0.8442
O ×1 at 0.2951 0.0935 0.4067
O ×1 at 0.4433 0.0681 0.1280
Volume 176.6 Å³ per formula unit, formation energy -2.689 eV/atom

BaNb3NO7
Space group Cm (No. 8), 48 atoms in the conventional cell
Cell: a = 20.676 Å, b = 3.840 Å, c = 8.902 Å, β = 90.61 °
Ba ×2 at 0.0059 0.0000 0.2298
Ba ×2 at 0.4800 0.5000 0.7599
Nb ×2 at 0.3695 0.0000 0.0569
Nb ×2 at 0.2604 0.5000 0.2478
Nb ×2 at 0.3641 0.0000 0.4504
Nb ×2 at 0.1280 0.5000 0.5482
Nb ×2 at 0.2406 0.0000 0.7507
Nb ×2 at 0.1332 0.5000 0.9313
N ×2 at 0.3022 0.0000 0.8891
N ×2 at 0.4441 0.0000 0.9603
O ×2 at 0.0732 0.5000 0.0724
O ×2 at 0.3474 0.5000 0.1088
O ×2 at 0.2091 0.5000 0.0828
O ×2 at 0.2844 0.0000 0.2572
O ×2 at 0.4178 0.0000 0.2729
O ×2 at 0.1980 0.5000 0.3968
O ×2 at 0.3436 0.5000 0.4139
O ×2 at 0.0587 0.5000 0.4271
O ×2 at 0.4270 0.0000 0.5903
O ×2 at 0.1414 0.0000 0.5803
O ×2 at 0.2859 0.0000 0.5709
O ×2 at 0.2065 0.5000 0.7424
O ×2 at 0.0781 0.5000 0.7503
O ×2 at 0.1537 0.0000 0.9051
Volume 176.7 Å³ per formula unit, formation energy -2.681 eV/atom

## Crystal structures (±1.2 kcal/mol per atom)

Ba2Nd7Si11N23
Space group Cmmm (No. 65), 172 atoms in the conventional cell
Cell: a = 10.872 Å, b = 22.939 Å, c = 9.643 Å
Ba ×4 at 0.0000 0.0000 0.2977; neighbours 8 N at 3.33–3.40 Å
Ba ×4 at 0.8355 0.5000 0.5000; neighbours 8 N at 2.71–3.14 Å
Nd ×8 at 0.5000 0.1208 0.7944; neighbours 8 N at 2.32–3.03 Å, 1 Si at 2.90 Å
Nd ×8 at 0.7500 0.2500 0.7674; neighbours 9 N at 2.56–3.26 Å
Nd ×4 at 0.5000 0.3349 0.5000; neighbours 9 N at 2.19–3.34 Å
Nd ×8 at 0.7855 0.1019 0.0000; neighbours 7 N at 2.24–2.91 Å
Si ×8 at 0.5000 0.3247 0.8386; neighbours 4 N at 1.69–1.76 Å
Si ×16 at 0.2304 0.1152 0.3389; neighbours 4 N at 1.68–1.78 Å
Si ×8 at 0.1515 0.5000 0.8275; neighbours 4 N at 1.69–1.75 Å
Si ×4 at 0.5000 0.2133 0.0000; neighbours 4 N at 1.69–1.78 Å, 2 Nd at 2.90 Å
Si ×8 at 0.8685 0.2985 0.5000; neighbours 4 N at 1.67–1.70 Å
N ×4 at 0.5000 0.2393 0.5000; neighbours 2 Si at 1.67 Å, 1 Nd at 2.19 Å
N ×4 at 0.0000 0.1394 0.0000; neighbours 2 Si at 1.76 Å, 2 Nd at 2.49 Å
N ×8 at 0.8275 0.0895 0.5000; neighbours 2 Si at 1.78 Å, 1 Nd at 2.55 Å, 3 Ba at 2.71–3.40 Å
N ×16 at 0.7735 0.4400 0.2333; neighbours 2 Si at 1.69 Å, 2 Nd at 2.53–2.84 Å, 2 Ba at 2.99–3.33 Å
N ×16 at 0.8743 0.1555 0.2540; neighbours 2 Si at 1.68 Å, 3 Nd at 2.56–2.91 Å
N ×16 at 0.3546 0.1600 0.6455; neighbours 2 Si at 1.70 Å, 2 Nd at 2.32–2.63 Å
N ×4 at 0.7500 0.2500 0.5000; neighbours 2 Si at 1.70 Å, 4 Nd at 2.58–3.34 Å
N ×8 at 0.3729 0.1646 0.0000; neighbours 1 Si at 1.78 Å, 5 Nd at 2.24–3.26 Å
N ×8 at 0.0000 0.2490 0.1506; neighbours 2 Si at 1.69 Å, 3 Nd at 2.83–3.03 Å
N ×4 at 0.8235 0.5000 0.0000; neighbours 2 Si at 1.69 Å, 2 Nd at 2.62 Å
N ×4 at 0.0000 0.5000 0.7674; neighbours 2 Si at 1.75 Å, 2 Nd at 2.78 Å, 2 Ba at 3.14 Å
Volume 601.2 Å³ per formula unit, formation energy −1400 kcal/mol

BaNi2N2
Space group I4/mcm (No. 140), 20 atoms in the conventional cell
Cell: a = 6.211 Å, c = 8.452 Å
Ba ×4 at 0.0000 0.0000 0.7500; neighbours 8 N at 3.13 Å
Ni ×8 at 0.3705 0.8705 0.5000; neighbours 3 N at 1.78–1.87 Å, 1 Ni at 2.28 Å
N ×8 at 0.8317 0.3317 0.5000; neighbours 3 Ni at 1.78–1.87 Å, 4 Ba at 3.13 Å
Volume 81.5 Å³ per formula unit, formation energy −24 kcal/mol